Crystal structures (calculated, ±1.2 kcal/mol per atom)

KMnF3
Space group Pm-3m (No. 221), 5 atoms in the conventional cell
Cell: a = 4.167 Å
K ×1 at 0.5000 0.5000 0.5000
Mn ×1 at 0.0000 0.0000 0.0000
F ×3 at 0.5000 0.0000 0.0000
Volume 72.3 Å³ per formula unit, formation energy -352 kcal/mol
Same arrangement of atoms: ThWO3, BaRhO3, CsBaO3, CdGeO3

Sc3Ge6N11
Space group Pc (No. 7), 40 atoms in the conventional cell
Cell: a = 5.042 Å, b = 9.747 Å, c = 10.429 Å, β = 92.08 °
Sc ×2 at 0.0168 0.4191 0.7614
Sc ×2 at 0.1037 0.0643 0.2114
Sc ×2 at 0.0263 0.2893 0.4582
Ge ×2 at 0.4676 0.3477 0.2903
Ge ×2 at 0.4733 0.1814 0.7137
Ge ×2 at 0.4539 0.4738 0.5545
Ge ×2 at 0.4864 0.0445 0.4366
Ge ×2 at 0.9547 0.8767 0.4057
Ge ×2 at 0.9402 0.6472 0.6158
N ×2 at 0.2971 0.4697 0.3954
N ×2 at 0.3976 0.0375 0.6038
N ×2 at 0.2976 0.3261 0.6363
N ×2 at 0.3211 0.1888 0.3469
N ×2 at 0.8250 0.3681 0.2846
N ×2 at 0.8091 0.2309 0.7740
N ×2 at 0.8186 0.4734 0.5630
N ×2 at 0.8372 0.0577 0.3949
N ×2 at 0.3008 0.8999 0.3516
N ×2 at 0.3024 0.6169 0.6359
N ×2 at 0.9020 0.1795 0.0663
Volume 256.1 Å³ per formula unit, formation energy -261 kcal/mol

WRu2Zn
Space group Fm-3m (No. 225), 16 atoms in the conventional cell
Cell: a = 6.070 Å
Zn ×4 at 0.5000 0.5000 0.5000
Ru ×8 at 0.7500 0.2500 0.2500
W ×4 at 0.5000 0.5000 0.0000
Volume 55.9 Å³ per formula unit, formation energy -14 kcal/mol
Same arrangement of atoms: TiPd2Sn, NaPdTl2, VOs2Al, Ti2MoAl


Crystal structures (±0.07 eV per atom)

### Mg14CeW
Space group Amm2 (No. 38), 32 atoms in the conventional cell
Cell: a = 10.341 Å, b = 6.046 Å, c = 11.427 Å
Ce ×2; neighbours 2 W at 3.03 Å, 14 Mg at 3.20–4.14 Å
Mg ×2; neighbours 12 Mg at 3.02–3.29 Å
Mg ×2; neighbours 12 Mg at 3.02–3.28 Å
Mg ×4; neighbours 8 Mg at 2.97–3.32 Å, 2 W at 3.06–3.40 Å, 2 Ce at 3.21–3.25 Å
Mg ×4; neighbours 12 Mg at 2.98–3.39 Å
Mg ×8; neighbours 10 Mg at 2.95–3.36 Å, 1 W at 3.10 Å, 1 Ce at 3.20 Å
Mg ×4; neighbours 11 Mg at 3.05–3.32 Å, 1 Ce at 3.23 Å
Mg ×4; neighbours 1 W at 2.94 Å, 11 Mg at 3.05–3.39 Å, 2 Ce at 4.14 Å
W ×2; neighbours 10 Mg at 2.94–3.40 Å, 2 Ce at 3.03 Å
Volume 357.3 Å³ per formula unit, formation energy 2.39 eV per formula unit

---

### LiTcGa2
Space group I4/mmm (No. 139), 8 atoms in the conventional cell
Cell: a = 3.711 Å, c = 7.856 Å
Li ×2; neighbours 4 Tc at 2.62 Å, 8 Ga at 2.70 Å
Ga ×4; neighbours 4 Ga at 2.62 Å, 4 Li at 2.70 Å, 4 Tc at 2.70 Å
Tc ×2; neighbours 4 Li at 2.62 Å, 8 Ga at 2.70 Å
Volume 54.1 Å³ per formula unit, formation energy −1.05 eV per formula unit

---

### KNaFeSi4O10
Space group P-1 (No. 2), 34 atoms in the conventional cell
Cell: a = 6.964 Å, b = 8.073 Å, c = 9.888 Å, α = 105.88 °, β = 99.58 °, γ = 114.50 °
K ×2; neighbours 10 O at 2.71–3.52 Å
Na ×2; neighbours 7 O at 2.38–3.02 Å
Fe ×2; neighbours 5 O at 1.99–2.24 Å
Si ×2; neighbours 4 O at 1.58–1.63 Å
Si ×2; neighbours 4 O at 1.58–1.63 Å
Si ×2; neighbours 4 O at 1.58–1.63 Å
Si ×2; neighbours 4 O at 1.58–1.63 Å
O ×2; neighbours 2 Si at 1.63 Å, 1 Na at 3.02 Å
O ×2; neighbours 2 Si at 1.63 Å, 1 K at 3.01 Å
O ×2; neighbours 1 Si at 1.58 Å, 1 Fe at 2.04 Å, 2 Na at 2.38–2.62 Å
O ×2; neighbours 2 Si at 1.63 Å, 1 K at 2.76 Å, 1 Na at 2.97 Å
O ×2; neighbours 2 Si at 1.63 Å, 2 K at 2.71–3.09 Å
O ×2; neighbours 2 Si at 1.62 Å, 1 K at 2.89 Å
O ×2; neighbours 2 Si at 1.63 Å, 3 K at 2.72–3.52 Å
O ×2; neighbours 1 Si at 1.58 Å, 1 Fe at 1.99 Å, 1 Na at 2.40 Å, 1 K at 2.98 Å
O ×2; neighbours 1 Si at 1.58 Å, 1 Fe at 2.11 Å, 1 Na at 2.44 Å, 1 K at 2.94 Å
O ×2; neighbours 1 Si at 1.58 Å, 2 Fe at 2.11–2.24 Å, 1 Na at 2.47 Å
Volume 230.5 Å³ per formula unit, formation energy −48.35 eV per formula unit

---

### Np2Tc3Si4
Space group P2_1/c (No. 14), 18 atoms in the conventional cell
Cell: a = 6.793 Å, b = 8.036 Å, c = 5.570 Å, β = 103.66 °
Np ×4; neighbours 8 Si at 2.88–3.07 Å, 8 Tc at 2.94–3.89 Å, 4 Np at 3.39–4.14 Å
Si ×4; neighbours 4 Tc at 2.41–2.60 Å, 4 Np at 2.88–3.00 Å
Si ×4; neighbours 4 Tc at 2.46–2.51 Å, 4 Np at 2.98–3.07 Å
Tc ×4; neighbours 5 Si at 2.41–2.51 Å, 3 Tc at 2.87–3.03 Å, 5 Np at 2.94–3.64 Å
Tc ×2; neighbours 6 Si at 2.50–2.60 Å, 2 Tc at 3.03 Å, 6 Np at 3.26–3.89 Å
Volume 147.7 Å³ per formula unit, formation energy −5.37 eV per formula unit

---

### TlCuPSe3
Space group P2_1/c (No. 14), 24 atoms in the conventional cell
Cell: a = 7.525 Å, b = 9.125 Å, c = 11.324 Å, β = 131.15 °
Tl ×4; neighbours 7 Se at 3.28–3.76 Å
Cu ×4; neighbours 3 Se at 2.33–2.36 Å
P ×4; neighbours 3 Se at 2.17–2.20 Å, 1 P at 2.23 Å
Se ×4; neighbours 1 P at 2.20 Å, 1 Cu at 2.36 Å, 3 Tl at 3.30–3.76 Å
Se ×4; neighbours 1 P at 2.17 Å, 1 Cu at 2.36 Å, 1 Tl at 3.28 Å
Se ×4; neighbours 1 P at 2.20 Å, 1 Cu at 2.33 Å, 3 Tl at 3.38–3.69 Å
Volume 146.4 Å³ per formula unit, formation energy −1.80 eV per formula unit

---

### AlSn
Space group P-6m2 (No. 187), 2 atoms in the conventional cell
Cell: a = 4.183 Å, c = 3.192 Å
Al ×1; neighbours 6 Sn at 2.89 Å
Sn ×1; neighbours 6 Al at 2.89 Å, 2 Sn at 3.19 Å
Volume 48.4 Å³ per formula unit, formation energy 0.40 eV per formula unit

---

### Tm2Te4O11
Space group C2/c (No. 15), 68 atoms in the conventional cell
Cell: a = 12.275 Å, b = 5.063 Å, c = 15.880 Å, β = 106.23 °
Tm ×8; neighbours 8 O at 2.22–2.48 Å
Te ×8; neighbours 3 O at 1.86–1.89 Å
Te ×8; neighbours 4 O at 1.84–2.31 Å
O ×8; neighbours 1 Te at 1.84 Å, 1 Tm at 2.24 Å
O ×8; neighbours 1 Te at 1.89 Å, 2 Tm at 2.36–2.48 Å
O ×8; neighbours 1 Te at 1.87 Å, 2 Tm at 2.27–2.32 Å
O ×4; neighbours 2 Te at 2.00 Å
O ×8; neighbours 1 Te at 1.86 Å, 2 Tm at 2.22–2.46 Å
O ×8; neighbours 2 Te at 1.89–2.31 Å, 1 Tm at 2.40 Å
Volume 236.9 Å³ per formula unit, formation energy −35.20 eV per formula unit

---

### CoDy2Te2S2O14
Space group P-1 (No. 2), 21 atoms in the conventional cell
Cell: a = 5.230 Å, b = 7.795 Å, c = 8.042 Å, α = 64.00 °, β = 72.94 °, γ = 85.36 °
Dy ×2; neighbours 8 O at 2.26–2.52 Å
Co ×1; neighbours 6 O at 2.04–2.10 Å
Te ×2; neighbours 3 O at 1.87–1.89 Å
S ×2; neighbours 4 O at 1.46–1.49 Å
O ×2; neighbours 1 S at 1.47 Å, 1 Dy at 2.44 Å
O ×2; neighbours 1 S at 1.46 Å, 1 Co at 2.09 Å
O ×2; neighbours 1 S at 1.47 Å, 1 Dy at 2.32 Å
O ×2; neighbours 1 S at 1.49 Å, 2 Dy at 2.41–2.52 Å
O ×2; neighbours 1 Te at 1.87 Å, 2 Dy at 2.31–2.34 Å
O ×2; neighbours 1 Te at 1.87 Å, 1 Co at 2.10 Å, 1 Dy at 2.26 Å
O ×2; neighbours 1 Te at 1.89 Å, 1 Co at 2.04 Å, 1 Dy at 2.46 Å
Volume 281.3 Å³ per formula unit, formation energy −44.77 eV per formula unit